## Crystal structures (calculated, machine-learned potential, ±1.2 kcal/mol per atom)

### Cu3Sb
Space group Pm-3m (No. 221), 4 atoms in the conventional cell
Cell: a = 3.858 Å
Cu ×3 at 0.0000 0.0000 0.5000; neighbours 4 Sb at 2.73 Å, 8 Cu at 2.73 Å
Sb ×1 at 0.5000 0.5000 0.5000; neighbours 12 Cu at 2.73 Å
Volume 57.4 Å³ per formula unit, formation energy 0 kcal/mol

---

### Cu3Sb
Space group Fm-3m (No. 225), 16 atoms in the conventional cell
Cell: a = 6.157 Å
Cu ×4 at 0.5000 0.0000 0.0000; neighbours 8 Cu at 2.67 Å, 6 Sb at 3.08 Å
Cu ×8 at 0.7500 0.7500 0.2500; neighbours 4 Sb at 2.67 Å, 10 Cu at 2.67–3.08 Å
Sb ×4 at 0.5000 0.0000 0.5000; neighbours 14 Cu at 2.67–3.08 Å
Volume 58.3 Å³ per formula unit, formation energy 6 kcal/mol

---

### Cu3SbSe4
Space group Cm (No. 8), 16 atoms in the conventional cell
Cell: a = 6.793 Å, b = 3.918 Å, c = 13.074 Å, β = 100.04 °
Cu ×2 at 0.3817 0.5000 0.9897; neighbours 4 Se at 2.32–2.44 Å
Cu ×2 at 0.9732 0.5000 0.7553; neighbours 4 Se at 2.37 Å
Cu ×2 at 0.0634 0.0000 0.5236; neighbours 4 Se at 2.34–2.47 Å
Sb ×2 at 0.6207 0.0000 0.2085; neighbours 6 Se at 2.76–2.96 Å
Se ×2 at 0.3245 0.5000 0.8096; neighbours 4 Cu at 2.32–2.37 Å
Se ×2 at 0.9124 0.5000 0.5711; neighbours 4 Cu at 2.34–2.37 Å
Se ×2 at 0.9962 0.0000 0.3321; neighbours 1 Cu at 2.47 Å, 3 Sb at 2.76 Å
Se ×2 at 0.7388 0.5000 0.0601; neighbours 3 Cu at 2.44 Å, 3 Sb at 2.96 Å
Volume 171.3 Å³ per formula unit, formation energy -33 kcal/mol

---

### SrCuSb
Space group P6_3/mmc (No. 194), 6 atoms in the conventional cell
Cell: a = 4.507 Å, c = 8.688 Å
Sr ×2 at 0.0000 0.0000 0.0000; neighbours 6 Sb at 3.39 Å, 6 Cu at 3.39 Å, 8 Sr at 4.34–4.51 Å
Cu ×2 at 0.3333 0.6667 0.7500; neighbours 3 Sb at 2.60 Å, 6 Sr at 3.39 Å
Sb ×2 at 0.3333 0.6667 0.2500; neighbours 3 Cu at 2.60 Å, 6 Sr at 3.39 Å
Volume 76.4 Å³ per formula unit, formation energy -60 kcal/mol

---

### Tb2CuSb3
Space group P1 (No. 1), 6 atoms in the conventional cell
Cell: a = 3.371 Å, b = 3.843 Å, c = 11.998 Å, α = 98.38 °, β = 95.80 °, γ = 99.60 °
Tb ×1 at 0.2712 0.5404 0.8165; neighbours 8 Sb at 3.09–3.51 Å, 1 Cu at 3.15 Å, 7 Tb at 3.37–4.67 Å
Tb ×1 at 0.4702 0.7005 0.1654; neighbours 8 Sb at 3.07–3.50 Å, 7 Tb at 3.37–4.67 Å
Cu ×1 at 0.1487 0.3994 0.5486; neighbours 5 Sb at 2.52–2.99 Å, 1 Tb at 3.15 Å
Sb ×1 at 0.0476 0.2890 0.3342; neighbours 1 Cu at 2.52 Å, 4 Tb at 3.07–3.40 Å
Sb ×1 at 0.6904 0.9507 0.6439; neighbours 4 Cu at 2.59–2.99 Å, 4 Tb at 3.09–3.43 Å
Sb ×1 at 0.8719 0.1200 0.9914; neighbours 8 Tb at 3.10–3.51 Å
Volume 150.3 Å³ per formula unit, formation energy -86 kcal/mol

---

### TbCuSb2
Space group P4/nmm (No. 129), 8 atoms in the conventional cell, origin choice 2
Cell: a = 4.244 Å, c = 9.846 Å
Tb ×2 at 0.2500 0.2500 0.7527; neighbours 9 Sb at 3.13–4.07 Å, 4 Cu at 3.27 Å, 4 Tb at 4.24 Å
Cu ×2 at 0.2500 0.7500 0.5000; neighbours 4 Sb at 2.65 Å, 4 Cu at 3.00 Å, 4 Tb at 3.27 Å
Sb ×2 at 0.2500 0.2500 0.3390; neighbours 4 Cu at 2.65 Å, 5 Tb at 3.13–4.07 Å
Sb ×2 at 0.2500 0.7500 0.0000; neighbours 4 Sb at 3.00 Å, 4 Tb at 3.23 Å
Volume 88.7 Å³ per formula unit, formation energy -73 kcal/mol